Relaxed crystal structures (calculated, ±0.05 eV/atom)

### VPS3
Space group C2/m (No. 12), 20 atoms in the conventional cell
Cell: a = 5.881 Å, b = 10.195 Å, c = 6.675 Å, β = 107.08 °
V ×4; neighbours 6 S at 2.52 Å
P ×4; neighbours 3 S at 2.03 Å, 1 P at 2.16 Å
S ×4; neighbours 1 P at 2.04 Å, 2 V at 2.52 Å
S ×8; neighbours 1 P at 2.03 Å, 2 V at 2.52 Å
Volume 95.6 Å³ per formula unit, formation energy -0.700 eV/atom

---

### YPS
Space group Pnma (No. 62), 24 atoms in the conventional cell
Cell: a = 5.325 Å, b = 5.289 Å, c = 16.574 Å
Y ×4; neighbours 5 S at 2.75–2.87 Å, 4 P at 3.06–3.08 Å
Y ×4; neighbours 5 S at 2.72–2.81 Å, 4 P at 2.89–3.07 Å
P ×8; neighbours 2 P at 2.25–2.26 Å, 4 Y at 2.89–3.08 Å
S ×4; neighbours 5 Y at 2.74–2.87 Å
S ×4; neighbours 5 Y at 2.72–2.81 Å
Volume 58.4 Å³ per formula unit, formation energy -1.839 eV/atom

---

### Zn2P3S9
Space group C2/m (No. 12), 56 atoms in the conventional cell
Cell: a = 18.080 Å, b = 10.616 Å, c = 6.510 Å, β = 95.28 °
Zn ×8; neighbours 4 S at 2.33–2.40 Å
P ×4; neighbours 4 S at 2.00–2.12 Å
P ×4; neighbours 3 S at 2.01–2.06 Å, 1 P at 2.21 Å
P ×4; neighbours 4 S at 1.99–2.12 Å
S ×4; neighbours 2 P at 2.12 Å
S ×4; neighbours 1 P at 2.06 Å, 2 Zn at 2.40 Å
S ×4; neighbours 2 P at 2.11 Å
S ×8; neighbours 1 P at 2.01 Å, 1 Zn at 2.34 Å
S ×8; neighbours 1 P at 2.00 Å, 1 Zn at 2.33 Å
S ×8; neighbours 1 P at 1.99 Å, 1 Zn at 2.34 Å
Volume 311.1 Å³ per formula unit, formation energy -0.474 eV/atom

---

### ZnPS3
Space group C2/m (No. 12), 20 atoms in the conventional cell
Cell: a = 5.943 Å, b = 10.295 Å, c = 6.703 Å, β = 107.09 °
Zn ×4; neighbours 6 S at 2.55 Å
P ×4; neighbours 3 S at 2.03 Å, 1 P at 2.18 Å
S ×8; neighbours 1 P at 2.03 Å, 2 Zn at 2.55 Å
S ×4; neighbours 1 P at 2.03 Å, 2 Zn at 2.56 Å
Volume 98.0 Å³ per formula unit, formation energy -0.573 eV/atom

---

### ZrP2S6
Space group P4_2/m (No. 84), 18 atoms in the conventional cell
Cell: a = 6.650 Å, c = 9.440 Å
Zr ×2; neighbours 8 S at 2.59–2.86 Å
P ×4; neighbours 3 S at 2.01–2.03 Å, 1 P at 2.22 Å
S ×8; neighbours 1 P at 2.01 Å, 1 Zr at 2.59 Å
S ×4; neighbours 1 P at 2.03 Å, 2 Zr at 2.86 Å
Volume 208.7 Å³ per formula unit, formation energy -0.781 eV/atom
Same arrangement of atoms: UP2S6, ThP2S6

---

### TlSbP2Se6
Space group P2_1 (No. 4), 20 atoms in the conventional cell
Cell: a = 6.819 Å, b = 7.767 Å, c = 9.920 Å, β = 90.91 °
Tl ×2; neighbours 9 Se at 3.26–3.65 Å
Sb ×2; neighbours 4 Se at 2.67–2.98 Å
P ×2; neighbours 3 Se at 2.12–2.23 Å, 1 P at 2.24 Å
P ×2; neighbours 3 Se at 2.16–2.24 Å, 1 P at 2.24 Å
Se ×2; neighbours 1 P at 2.16 Å, 2 Tl at 3.34–3.38 Å
Se ×2; neighbours 1 P at 2.24 Å, 1 Sb at 2.67 Å
Se ×2; neighbours 1 P at 2.18 Å, 1 Sb at 2.98 Å, 2 Tl at 3.26–3.34 Å
Se ×2; neighbours 1 P at 2.12 Å, 3 Tl at 3.30–3.65 Å
Se ×2; neighbours 1 P at 2.23 Å, 1 Sb at 2.68 Å, 1 Tl at 3.56 Å
Se ×2; neighbours 1 P at 2.20 Å, 1 Sb at 2.78 Å, 1 Tl at 3.60 Å
Volume 262.7 Å³ per formula unit, formation energy -0.235 eV/atom

---

### ScP
Space group Fm-3m (No. 225), 8 atoms in the conventional cell
Cell: a = 5.289 Å
Sc ×4; neighbours 6 P at 2.64 Å, 12 Sc at 3.74 Å
P ×4; neighbours 6 Sc at 2.64 Å
Volume 37.0 Å³ per formula unit, formation energy -1.653 eV/atom
Same arrangement of atoms: SmAs, RhC, LaSb, FeH

---

### Sc3P2
Space group Pnma (No. 62), 20 atoms in the conventional cell
Cell: a = 6.908 Å, b = 3.759 Å, c = 14.302 Å
Sc ×4; neighbours 5 P at 2.59–2.73 Å, 9 Sc at 3.04–3.76 Å
Sc ×4; neighbours 5 P at 2.59–2.75 Å, 10 Sc at 3.04–3.76 Å
Sc ×4; neighbours 5 P at 2.65–3.01 Å, 11 Sc at 3.22–3.76 Å
P ×4; neighbours 7 Sc at 2.59–2.73 Å
P ×4; neighbours 8 Sc at 2.59–3.01 Å
Volume 92.8 Å³ per formula unit, formation energy -1.387 eV/atom

* * *

Relaxed crystal structures (±0.05 eV per atom)

### Sc3P
Space group I4/mmm (No. 139), 8 atoms in the conventional cell
Cell: a = 4.044 Å, c = 9.508 Å
Sc ×4 at 0.0000 0.5000 0.2500; neighbours 12 Sc at 2.86–4.04 Å, 4 P at 3.12 Å
Sc ×2 at 0.5000 0.5000 0.0000; neighbours 4 P at 2.86 Å, 12 Sc at 3.12–4.04 Å
P ×2 at 0.5000 0.5000 0.5000; neighbours 12 Sc at 2.86–3.12 Å
Volume 77.8 Å³ per formula unit, formation energy -1.90 eV per formula unit

---

### Sc7P3
Space group P6_3mc (No. 186), 20 atoms in the conventional cell
Cell: a = 8.885 Å, c = 5.737 Å
Sc ×2 at 0.6667 0.3333 0.9087; neighbours 3 P at 2.65 Å, 12 Sc at 3.17–3.79 Å
Sc ×6 at 0.8772 0.7545 0.7460; neighbours 4 P at 2.63–3.46 Å, 11 Sc at 3.24–3.45 Å
Sc ×6 at 0.4623 0.9245 0.9711; neighbours 4 P at 2.70–3.02 Å, 11 Sc at 3.09–3.79 Å
P ×6 at 0.1920 0.3841 0.6729; neighbours 9 Sc at 2.63–3.46 Å
Volume 196.1 Å³ per formula unit, formation energy -10.22 eV per formula unit